Relaxed crystal structures (calculated, machine-learned potential, ±0.07 eV/atom)

### MgGa2Nb2O8
Space group C2/m (No. 12), 26 atoms in the conventional cell
Cell: a = 13.042 Å, b = 3.625 Å, c = 6.631 Å, β = 109.61 °
Mg ×2 at 0.5000 0.0000 0.0000; neighbours 4 O at 2.20 Å
Nb ×4 at 0.8890 0.0000 0.2889; neighbours 6 O at 1.96–2.19 Å
Ga ×4 at 0.8100 0.0000 0.7005; neighbours 6 O at 1.89–2.19 Å
O ×4 at 0.5972 0.5000 0.0114; neighbours 1 Ga at 1.89 Å, 1 Nb at 2.06 Å, 2 Mg at 2.20 Å
O ×4 at 0.5581 0.5000 0.3864; neighbours 1 Ga at 1.99 Å, 2 Nb at 2.03–2.08 Å
O ×4 at 0.7344 0.0000 0.3512; neighbours 3 Ga at 1.90–2.19 Å, 1 Nb at 2.19 Å
O ×4 at 0.6706 0.0000 0.7774; neighbours 2 Nb at 1.96 Å, 1 Ga at 2.05 Å
Volume 147.7 Å³ per formula unit, formation energy -2.362 eV/atom

---

### Mn4O7F
Space group Cc (No. 9), 48 atoms in the conventional cell
Cell: a = 8.716 Å, b = 10.733 Å, c = 4.830 Å, β = 91.04 °
Mn ×4 at 0.0008 0.5664 0.7237; neighbours 5 O at 1.79–1.91 Å, 1 F at 1.96 Å, 2 Mn at 2.80 Å
Mn ×4 at 0.9968 0.9295 0.2609; neighbours 6 O at 1.87–1.94 Å
Mn ×4 at 0.2569 0.3185 0.7678; neighbours 5 O at 1.80–1.92 Å, 1 F at 1.97 Å
Mn ×4 at 0.7515 0.3344 0.7494; neighbours 5 O at 1.90–2.01 Å, 1 F at 2.11 Å
O ×4 at 0.8655 0.8055 0.0870; neighbours 3 Mn at 1.80–1.97 Å
O ×4 at 0.8671 0.6920 0.5826; neighbours 3 Mn at 1.90 Å
O ×4 at 0.1205 0.4410 0.9059; neighbours 3 Mn at 1.87–1.91 Å
O ×4 at 0.6108 0.5547 0.4379; neighbours 3 Mn at 1.87–1.95 Å
O ×4 at 0.1324 0.8076 0.4224; neighbours 3 Mn at 1.90–1.92 Å
O ×4 at 0.8889 0.5492 0.0435; neighbours 3 Mn at 1.79–2.01 Å
O ×4 at 0.3807 0.4412 0.5900; neighbours 3 Mn at 1.90–1.92 Å
F ×4 at 0.1281 0.6866 0.9288; neighbours 3 Mn at 1.96–2.11 Å
Volume 112.9 Å³ per formula unit, formation energy -1.924 eV/atom

---

### Bi2O3
Space group Cm (No. 8), 20 atoms in the conventional cell
Cell: a = 7.688 Å, b = 7.559 Å, c = 5.973 Å, β = 90.00 °
Bi ×4 at 0.0340 0.7360 0.2810; neighbours 5 O at 2.06–2.84 Å
Bi ×2 at 0.2657 0.5000 0.7549; neighbours 5 O at 2.07–2.79 Å
Bi ×2 at 0.7416 0.5000 0.8049; neighbours 5 O at 2.06–2.62 Å
O ×4 at 0.7347 0.7146 0.0475; neighbours 4 Bi at 2.11–2.79 Å
O ×2 at 0.4887 0.5000 0.3468; neighbours 2 Bi at 2.06 Å
O ×2 at 0.0069 0.5000 0.8508; neighbours 2 Bi at 2.06 Å
O ×4 at 0.2292 0.7229 0.5432; neighbours 4 Bi at 2.13–2.84 Å
Volume 86.8 Å³ per formula unit, formation energy -1.109 eV/atom

---

### CuVN2
Space group Pna2_1 (No. 33), 16 atoms in the conventional cell
Cell: a = 5.343 Å, b = 6.199 Å, c = 5.286 Å
V ×4 at 0.0808 0.3808 0.9896; neighbours 4 N at 1.81–1.85 Å
Cu ×4 at 0.0956 0.8635 0.0218; neighbours 4 N at 2.00–2.06 Å
N ×4 at 0.0663 0.3892 0.3383; neighbours 2 V at 1.81–1.85 Å, 2 Cu at 2.04–2.06 Å
N ×4 at 0.0876 0.8637 0.4002; neighbours 2 V at 1.82 Å, 2 Cu at 2.00–2.06 Å
Volume 43.8 Å³ per formula unit, formation energy -0.262 eV/atom

---

### MgU2H4Si2O12
Space group C2/m (No. 12), 42 atoms in the conventional cell
Cell: a = 15.234 Å, b = 6.678 Å, c = 6.589 Å, β = 101.08 °
Mg ×2 at 0.5000 0.5000 0.0000; neighbours 4 O at 1.89–2.13 Å
U ×4 at 0.7662 0.0000 0.1510; neighbours 7 O at 1.91–2.59 Å
Si ×4 at 0.8133 0.0000 0.7065; neighbours 4 O at 1.57–1.66 Å
H ×8 at 0.9088 0.6157 0.1484; neighbours 1 O at 0.97 Å
O ×4 at 0.8924 0.0000 0.1642; neighbours 1 U at 1.91 Å, 1 Mg at 2.13 Å
O ×4 at 0.7367 0.5000 0.5340; neighbours 1 Si at 1.62 Å, 1 U at 2.08 Å
O ×8 at 0.7730 0.8162 0.8323; neighbours 1 Si at 1.66 Å, 2 U at 2.20–2.45 Å
O ×4 at 0.8963 0.5000 0.0590; neighbours 2 H at 0.97 Å, 1 U at 2.59 Å
O ×4 at 0.9180 0.0000 0.7451; neighbours 1 Si at 1.57 Å, 1 Mg at 1.89 Å
Volume 328.9 Å³ per formula unit, formation energy -2.486 eV/atom

---

### MoP4O12
Space group P2_1/c (No. 14), 68 atoms in the conventional cell
Cell: a = 9.154 Å, b = 13.134 Å, c = 7.778 Å, β = 90.72 °
Mo ×4 at 0.2499 0.5008 0.6638; neighbours 6 O at 1.94–2.06 Å
P ×4 at 0.9886 0.1472 0.0413; neighbours 4 O at 1.49–1.57 Å
P ×4 at 0.4838 0.1479 0.9662; neighbours 4 O at 1.50–1.56 Å
P ×4 at 0.5013 0.1485 0.3439; neighbours 4 O at 1.45–1.63 Å
P ×4 at 0.0003 0.8520 0.3356; neighbours 4 O at 1.44–1.61 Å
O ×4 at 0.8727 0.0733 0.6751; neighbours 1 P at 1.52 Å, 1 Mo at 1.94 Å
O ×4 at 0.3831 0.0696 0.3348; neighbours 1 P at 1.50 Å, 1 Mo at 2.02 Å
O ×4 at 0.3638 0.0698 0.9790; neighbours 1 P at 1.51 Å, 1 Mo at 2.01 Å
O ×4 at 0.8718 0.0682 0.0302; neighbours 1 P at 1.49 Å, 1 Mo at 2.06 Å
O ×4 at 0.8759 0.8742 0.4415; neighbours 1 P at 1.44 Å
O ×4 at 0.3690 0.8629 0.5497; neighbours 1 P at 1.45 Å
O ×4 at 0.3932 0.8852 0.1464; neighbours 1 P at 1.50 Å, 1 Mo at 2.00 Å
O ×4 at 0.8825 0.8797 0.8450; neighbours 1 P at 1.51 Å, 1 Mo at 2.00 Å
O ×4 at 0.9514 0.8264 0.1409; neighbours 2 P at 1.57–1.61 Å
O ×4 at 0.4532 0.8260 0.8522; neighbours 2 P at 1.56–1.62 Å
O ×4 at 0.0812 0.7471 0.3871; neighbours 2 P at 1.56–1.61 Å
O ×4 at 0.5853 0.7467 0.6097; neighbours 2 P at 1.56–1.63 Å
Volume 233.8 Å³ per formula unit, formation energy -2.244 eV/atom